Relaxed crystal structures (computed, ±0.05 eV/atom)

### BaSr2Cu2Y2PtO10
Space group Cm (No. 8), 36 atoms in the conventional cell
Cell: a = 12.268 Å, b = 5.667 Å, c = 7.286 Å, β = 105.65 °
Ba ×2 at 0.3508 0.0000 0.9734; neighbours 11 O at 2.46–3.40 Å
Sr ×2 at 0.0006 0.5000 0.5001; neighbours 8 O at 2.57–2.62 Å
Sr ×2 at 0.1479 0.5000 0.0248; neighbours 9 O at 2.40–3.18 Å
Y ×2 at 0.1896 0.0000 0.3727; neighbours 7 O at 2.22–2.45 Å
Y ×2 at 0.3102 0.5000 0.6276; neighbours 7 O at 2.21–2.48 Å
Cu ×2 at 0.4121 0.5000 0.2975; neighbours 5 O at 1.91–2.41 Å
Cu ×2 at 0.0880 0.0000 0.7021; neighbours 5 O at 1.91–2.41 Å
Pt ×2 at 0.4989 0.5000 0.0005; neighbours 6 O at 1.98–2.03 Å
O ×4 at 0.0213 0.7690 0.2189; neighbours 1 Pt at 2.02 Å, 1 Cu at 2.06 Å, 1 Y at 2.45 Å, 2 Sr at 2.62–2.81 Å, 1 Ba at 2.81 Å
O ×4 at 0.4823 0.7312 0.7830; neighbours 1 Pt at 2.02 Å, 1 Cu at 2.04 Å, 1 Y at 2.48 Å, 2 Sr at 2.62–2.76 Å, 1 Ba at 2.84 Å
O ×2 at 0.1654 0.0000 0.0426; neighbours 1 Pt at 1.98 Å, 1 Y at 2.34 Å, 1 Cu at 2.41 Å, 1 Ba at 2.46 Å, 2 Sr at 2.84 Å
O ×2 at 0.3287 0.5000 0.9574; neighbours 1 Pt at 2.03 Å, 1 Y at 2.35 Å, 1 Sr at 2.40 Å, 1 Cu at 2.41 Å, 2 Ba at 2.85 Å
O ×4 at 0.3245 0.7364 0.3783; neighbours 1 Cu at 1.91 Å, 2 Y at 2.22–2.30 Å, 2 Sr at 2.58–3.18 Å, 1 Ba at 3.40 Å
O ×4 at 0.1757 0.7632 0.6205; neighbours 1 Cu at 1.91 Å, 2 Y at 2.21–2.29 Å, 1 Sr at 2.57 Å, 1 Ba at 3.17 Å
Volume 243.9 Å³ per formula unit, formation energy -2.494 eV/atom

### PrPd2Ga
Space group Pnma (No. 62), 16 atoms in the conventional cell
Cell: a = 7.486 Å, b = 7.013 Å, c = 5.717 Å
Pr ×4 at 0.9665 0.7500 0.8514; neighbours 10 Pd at 3.04–3.65 Å, 5 Ga at 3.07–3.75 Å, 4 Pr at 3.92 Å
Ga ×4 at 0.6188 0.7500 0.1502; neighbours 6 Pd at 2.54–2.64 Å, 5 Pr at 3.07–3.75 Å
Pd ×8 at 0.8220 0.5523 0.4113; neighbours 3 Ga at 2.54–2.64 Å, 4 Pd at 2.77–3.14 Å, 5 Pr at 3.04–3.65 Å
Volume 75.0 Å³ per formula unit, formation energy -0.936 eV/atom

### MgFe8O8F8
Space group Pm (No. 6), 25 atoms in the conventional cell
Cell: a = 9.552 Å, b = 3.056 Å, c = 9.869 Å, β = 93.74 °
Mg ×1 at 0.7575 0.0000 0.0128; neighbours 6 F at 1.89–2.11 Å
Fe ×1 at 0.1174 0.0000 0.9812; neighbours 3 O at 1.85 Å
Fe ×1 at 0.0068 0.0000 0.4980; neighbours 6 O at 1.97–2.05 Å
Fe ×1 at 0.2099 0.5000 0.2712; neighbours 3 O at 1.81–1.91 Å, 3 F at 2.13–2.32 Å
Fe ×1 at 0.2418 0.5000 0.7186; neighbours 3 O at 1.85–1.91 Å, 3 F at 2.07–2.25 Å
Fe ×1 at 0.5128 0.0000 0.4950; neighbours 3 O at 1.91 Å, 3 F at 2.04–2.10 Å
Fe ×1 at 0.4610 0.0000 0.0144; neighbours 6 F at 1.94–2.27 Å
Fe ×1 at 0.7447 0.5000 0.3036; neighbours 3 O at 1.84–1.88 Å, 3 F at 2.24–2.29 Å
Fe ×1 at 0.7629 0.5000 0.6913; neighbours 3 O at 1.79–1.90 Å, 2 F at 2.19 Å
O ×1 at 0.0907 0.5000 0.4069; neighbours 3 Fe at 1.81–1.97 Å
O ×1 at 0.1416 0.5000 0.8795; neighbours 3 Fe at 1.85–1.91 Å
O ×1 at 0.1462 0.0000 0.1687; neighbours 3 Fe at 1.85–1.91 Å
O ×1 at 0.1663 0.0000 0.6368; neighbours 3 Fe at 1.85–1.98 Å
O ×1 at 0.5856 0.5000 0.4055; neighbours 3 Fe at 1.88–1.92 Å
O ×1 at 0.6524 0.0000 0.6429; neighbours 3 Fe at 1.90 Å
O ×1 at 0.8406 0.0000 0.3564; neighbours 3 Fe at 1.84–2.05 Å
O ×1 at 0.9130 0.5000 0.5921; neighbours 3 Fe at 1.79–2.03 Å
F ×1 at 0.3410 0.0000 0.3611; neighbours 3 Fe at 2.04–2.13 Å
F ×1 at 0.3791 0.0000 0.8288; neighbours 3 Fe at 1.94–2.25 Å
F ×1 at 0.3816 0.5000 0.1158; neighbours 3 Fe at 2.00–2.32 Å
F ×1 at 0.4070 0.5000 0.5927; neighbours 3 Fe at 2.07–2.10 Å
F ×1 at 0.6173 0.5000 0.9472; neighbours 2 Mg at 2.11 Å, 2 Fe at 2.27 Å
F ×1 at 0.6311 0.0000 0.1632; neighbours 1 Mg at 1.97 Å, 3 Fe at 2.12–2.29 Å
F ×1 at 0.8328 0.0000 0.8400; neighbours 1 Mg at 1.89 Å, 2 Fe at 2.19 Å
F ×1 at 0.8436 0.5000 0.1040; neighbours 2 Mg at 1.93 Å, 1 Fe at 2.24 Å
Volume 287.4 Å³ per formula unit, formation energy -2.113 eV/atom

### Rb3NaBe2F8
Space group P-3m1 (No. 164), 14 atoms in the conventional cell
Cell: a = 5.690 Å, c = 7.400 Å
Rb ×2 at 0.3333 0.6667 0.6750; neighbours 10 F at 2.67–3.02 Å
Rb ×1 at 0.0000 0.0000 0.0000; neighbours 12 F at 2.98–3.30 Å
Na ×1 at 0.0000 0.0000 0.5000; neighbours 6 F at 2.27 Å
Be ×2 at 0.3333 0.6667 0.2397; neighbours 4 F at 1.51–1.57 Å
F ×6 at 0.3711 0.1855 0.6828; neighbours 1 Be at 1.57 Å, 1 Na at 2.27 Å, 4 Rb at 2.85–3.02 Å
F ×2 at 0.3333 0.6667 0.0359; neighbours 1 Be at 1.51 Å, 4 Rb at 2.67–3.30 Å
Volume 207.5 Å³ per formula unit, formation energy -3.344 eV/atom
Same arrangement of atoms: Rb3ScV2O8, Rb3NaMo2O8, Rb3YV2O8, K3ScV2O8

### NdIO9
Space group P2_1/c (No. 14), 44 atoms in the conventional cell
Cell: a = 7.346 Å, b = 10.152 Å, c = 11.849 Å, β = 114.33 °
Nd ×4 at 0.9603 0.6642 0.9072; neighbours 8 O at 2.30–2.94 Å
I ×4 at 0.0443 0.8602 0.7122; neighbours 5 O at 1.80–1.91 Å
O ×4 at 0.8883 0.9523 0.5630; neighbours 1 I at 1.91 Å, 2 Nd at 2.38–2.43 Å
O ×4 at 0.8080 0.2710 0.6444; neighbours 1 I at 1.83 Å, 1 Nd at 2.30 Å
O ×4 at 0.7684 0.8894 0.9711; neighbours 1 O at 1.21 Å, 1 Nd at 2.94 Å
O ×4 at 0.6104 0.5540 0.4251; neighbours 1 O at 1.21 Å
O ×4 at 0.5449 0.6516 0.8210; neighbours 1 O at 1.20 Å, 1 Nd at 2.79 Å
O ×4 at 0.4556 0.5568 0.8328; neighbours 1 O at 1.20 Å
O ×4 at 0.8702 0.2595 0.8822; neighbours 1 I at 1.81 Å, 1 Nd at 2.41 Å
O ×4 at 0.8278 0.5145 0.7334; neighbours 1 I at 1.80 Å, 1 Nd at 2.42 Å
O ×4 at 0.8210 0.8168 0.7325; neighbours 1 I at 1.81 Å, 1 Nd at 2.45 Å
Volume 201.3 Å³ per formula unit, formation energy -0.891 eV/atom

### CaH2B2O7
Space group P-1 (No. 2), 24 atoms in the conventional cell
Cell: a = 6.033 Å, b = 6.442 Å, c = 7.037 Å, α = 73.02 °, β = 70.13 °, γ = 85.06 °
Ca ×2 at 0.2080 0.2033 0.9014; neighbours 7 O at 2.25–2.88 Å
B ×2 at 0.6712 0.3556 0.4192; neighbours 3 O at 1.35–1.39 Å
B ×2 at 0.6684 0.3364 0.0511; neighbours 4 O at 1.38–1.51 Å
H ×2 at 0.4358 0.1416 0.4799; neighbours 1 O at 0.97 Å
H ×2 at 0.7612 0.4675 0.6317; neighbours 1 O at 0.98 Å
O ×2 at 0.8079 0.1615 0.0115; neighbours 1 B at 1.38 Å, 2 Ca at 2.25–2.28 Å
O ×2 at 0.7031 0.4252 0.2115; neighbours 2 B at 1.35–1.48 Å, 1 Ca at 2.34 Å
O ×2 at 0.7340 0.5264 0.8558; neighbours 1 O at 1.48 Å, 1 B at 1.51 Å, 1 Ca at 2.88 Å
O ×2 at 0.5222 0.1826 0.5572; neighbours 1 H at 0.97 Å, 1 B at 1.39 Å, 1 Ca at 2.55 Å
O ×2 at 0.5885 0.7184 0.8876; neighbours 1 O at 1.48 Å, 1 B at 1.50 Å, 1 Ca at 2.40 Å
O ×2 at 0.7854 0.4777 0.4839; neighbours 1 H at 0.98 Å, 1 B at 1.35 Å, 1 Ca at 2.87 Å
O ×2 at 0.0124 0.0193 0.5746; neighbours 1 O at 1.21 Å
Volume 123.0 Å³ per formula unit, formation energy -1.921 eV/atom